Relaxed crystal structures (calculated, ±5 kJ/mol per atom)

LuHSe
Space group P-6m2 (No. 187), 3 atoms in the conventional cell
Cell: a = 3.718 Å, c = 3.821 Å
Lu ×1 at 0.6667 0.3333 0.5000; neighbours 3 H at 2.15 Å, 6 Se at 2.87 Å
H ×1 at 0.0000 0.0000 0.5000; neighbours 3 Lu at 2.15 Å
Se ×1 at 0.3333 0.6667 0.0000; neighbours 6 Lu at 2.87 Å
Volume 45.7 Å³ per formula unit, formation energy -462 kJ/mol
Same arrangement of atoms: DyHSe

Mg2PtAg
Space group Fm-3m (No. 225), 16 atoms in the conventional cell
Cell: a = 6.391 Å
Mg ×8 at 0.7500 0.2500 0.2500; neighbours 4 Pt at 2.77 Å, 4 Ag at 2.77 Å, 6 Mg at 3.20 Å
Ag ×4 at 0.0000 0.0000 0.0000; neighbours 8 Mg at 2.77 Å, 6 Pt at 3.20 Å
Pt ×4 at 0.5000 0.5000 0.5000; neighbours 8 Mg at 2.77 Å, 6 Ag at 3.20 Å
Volume 65.3 Å³ per formula unit, formation energy -200 kJ/mol
Same arrangement of atoms: Ta2VTc, TaTc2Ge, Tc2ReGa, TiTa2Re